# Crystal structures (computed, ±0.05 eV per atom)

### Ag2S
Space group P2_1 (No. 4), 6 atoms in the conventional cell
Cell: a = 3.869 Å, b = 5.798 Å, c = 5.798 Å, β = 90.28 °
Ag ×2 at 0.9956 0.4974 0.5004; neighbours 2 S at 2.43 Å
Ag ×2 at 0.0021 0.5022 0.0005; neighbours 2 S at 2.43 Å
S ×2 at 0.6637 0.7504 0.7491; neighbours 4 Ag at 2.43 Å
Volume 65.0 Å³ per formula unit, formation energy -0.23 eV per formula unit

### CaLaFeSnO6
Space group Pc (No. 7), 20 atoms in the conventional cell
Cell: a = 5.524 Å, b = 5.632 Å, c = 9.596 Å, β = 124.98 °
Ca ×2 at 0.7620 0.2011 0.2503; neighbours 8 O at 2.35–2.77 Å
La ×2 at 0.2399 0.7083 0.2497; neighbours 11 O at 2.39–3.41 Å
Fe ×2 at 0.0002 0.7513 0.5009; neighbours 6 O at 2.01–2.04 Å
Sn ×2 at 0.4986 0.2490 0.4991; neighbours 6 O at 2.04–2.06 Å
O ×2 at 0.3397 0.7265 0.7477; neighbours 1 Fe at 2.01 Å, 1 Sn at 2.05 Å, 1 Ca at 2.35 Å, 2 La at 2.51–3.23 Å
O ×2 at 0.1539 0.5431 0.9521; neighbours 1 Fe at 2.04 Å, 1 Sn at 2.05 Å, 1 Ca at 2.39 Å, 2 La at 2.66–2.77 Å
O ×2 at 0.7533 0.5458 0.5476; neighbours 1 Fe at 2.02 Å, 1 Sn at 2.06 Å, 1 Ca at 2.39 Å, 2 La at 2.66–2.78 Å
O ×2 at 0.6693 0.2218 0.7522; neighbours 1 Fe at 2.01 Å, 1 Sn at 2.05 Å, 2 La at 2.39–3.19 Å, 1 Ca at 2.44 Å
O ×2 at 0.8384 0.0383 0.5450; neighbours 1 Fe at 2.01 Å, 1 Sn at 2.04 Å, 1 La at 2.41 Å, 2 Ca at 2.61–2.77 Å
O ×2 at 0.2448 0.0430 0.9554; neighbours 1 Fe at 2.01 Å, 1 Sn at 2.04 Å, 2 La at 2.41–3.41 Å, 2 Ca at 2.62–2.77 Å
Volume 122.3 Å³ per formula unit, formation energy -27.02 eV per formula unit

### NiH48C16N2S8O14
Space group P-1 (No. 2), 89 atoms in the conventional cell
Cell: a = 9.464 Å, b = 10.230 Å, c = 11.139 Å, α = 63.85 °, β = 70.25 °, γ = 87.50 °
Ni ×1 at 0.0000 0.0000 0.0000; neighbours 6 O at 2.04–2.06 Å
H ×2 at 0.3789 0.2034 0.5326; neighbours 1 C at 1.09 Å
H ×2 at 0.3447 0.0690 0.4800; neighbours 1 C at 1.09 Å
H ×2 at 0.2025 0.1840 0.5098; neighbours 1 C at 1.09 Å
H ×2 at 0.3522 0.8577 0.8642; neighbours 1 C at 1.09 Å
H ×2 at 0.4127 0.8602 0.6923; neighbours 1 C at 1.09 Å
H ×2 at 0.4674 0.0168 0.7074; neighbours 1 C at 1.09 Å
H ×2 at 0.2466 0.5787 0.0651; neighbours 1 C at 1.09 Å
H ×2 at 0.0867 0.4427 0.1328; neighbours 1 C at 1.09 Å
H ×2 at 0.1363 0.5937 0.9577; neighbours 1 C at 1.09 Å
H ×2 at 0.9784 0.6553 0.3601; neighbours 1 C at 1.09 Å
H ×2 at 0.9927 0.4762 0.3668; neighbours 1 C at 1.09 Å
H ×2 at 0.1594 0.6077 0.2852; neighbours 1 C at 1.09 Å
H ×2 at 0.7224 0.8132 0.8027; neighbours 1 C at 1.09 Å
H ×2 at 0.8007 0.9636 0.6252; neighbours 1 C at 1.09 Å
H ×2 at 0.9221 0.8413 0.7002; neighbours 1 C at 1.09 Å
H ×2 at 0.6660 0.1373 0.8827; neighbours 1 C at 1.09 Å
H ×2 at 0.6525 0.1287 0.7293; neighbours 1 C at 1.09 Å
H ×2 at 0.5875 0.9691 0.9013; neighbours 1 C at 1.09 Å
H ×2 at 0.3493 0.2337 0.8140; neighbours 1 C at 1.09 Å
H ×2 at 0.3498 0.4210 0.6970; neighbours 1 C at 1.09 Å
H ×2 at 0.5271 0.3488 0.6957; neighbours 1 C at 1.09 Å
H ×2 at 0.6233 0.5583 0.7167; neighbours 1 C at 1.09 Å
H ×2 at 0.4495 0.6357 0.7101; neighbours 1 C at 1.09 Å
H ×2 at 0.5205 0.6217 0.8450; neighbours 1 C at 1.09 Å
C ×2 at 0.2939 0.1280 0.5417; neighbours 3 H at 1.09 Å, 1 S at 1.78 Å
C ×2 at 0.3803 0.9259 0.7499; neighbours 3 H at 1.09 Å, 1 S at 1.78 Å
C ×2 at 0.1340 0.5576 0.0663; neighbours 3 H at 1.09 Å, 1 S at 1.78 Å
C ×2 at 0.0386 0.5919 0.3062; neighbours 3 H at 1.09 Å, 1 S at 1.79 Å
C ×2 at 0.8204 0.8934 0.7235; neighbours 3 H at 1.09 Å, 1 S at 1.78 Å
C ×2 at 0.6690 0.0677 0.8311; neighbours 3 H at 1.09 Å, 1 S at 1.78 Å
C ×2 at 0.4097 0.3438 0.7607; neighbours 3 H at 1.09 Å, 1 S at 1.79 Å
C ×2 at 0.5117 0.5718 0.7787; neighbours 3 H at 1.09 Å, 1 S at 1.79 Å
S ×2 at 0.2119 0.9964 0.7243; neighbours 1 O at 1.52 Å, 2 C at 1.78 Å
S ×2 at 0.0133 0.6643 0.1378; neighbours 1 O at 1.53 Å, 2 C at 1.78 Å
S ×2 at 0.8532 0.0124 0.7918; neighbours 1 O at 1.52 Å, 2 C at 1.78 Å
S ×2 at 0.4058 0.3941 0.8961; neighbours 1 O at 1.51 Å, 2 C at 1.79 Å
N ×2 at 0.2148 0.7364 0.5855; neighbours 3 O at 1.25 Å
O ×2 at 0.1677 0.0914 0.8013; neighbours 1 S at 1.52 Å, 1 Ni at 2.06 Å
O ×2 at 0.1057 0.8159 0.0530; neighbours 1 S at 1.53 Å, 1 Ni at 2.04 Å
O ×2 at 0.8654 0.9104 0.9361; neighbours 1 S at 1.52 Å, 1 Ni at 2.06 Å
O ×2 at 0.5072 0.3020 0.9708; neighbours 1 S at 1.51 Å
O ×2 at 0.3420 0.8136 0.5160; neighbours 1 N at 1.26 Å
O ×2 at 0.1141 0.7627 0.5314; neighbours 1 N at 1.25 Å
O ×2 at 0.1898 0.6340 0.7084; neighbours 1 N at 1.25 Å
Volume 904.1 Å³ per formula unit, formation energy -29.57 eV per formula unit

### BaCo4Nd3O12
Space group Pm (No. 6), 20 atoms in the conventional cell
Cell: a = 5.447 Å, b = 7.474 Å, c = 5.533 Å, β = 90.08 °
Ba ×1 at 0.5014 0.0000 0.4796; neighbours 12 O at 2.58–3.13 Å
Nd ×1 at 0.0152 0.0000 0.9609; neighbours 12 O at 2.35–3.27 Å
Nd ×1 at 0.5058 0.5000 0.5479; neighbours 12 O at 2.42–3.27 Å
Nd ×1 at 0.9922 0.5000 0.0337; neighbours 12 O at 2.35–3.12 Å
Co ×2 at 0.0027 0.7500 0.4966; neighbours 6 O at 1.88–2.08 Å
Co ×2 at 0.4987 0.2523 0.0034; neighbours 6 O at 1.89–1.94 Å
O ×2 at 0.2120 0.7801 0.1965; neighbours 2 Co at 1.91–2.03 Å, 3 Nd at 2.35–3.27 Å, 1 Ba at 2.76 Å
O ×2 at 0.2768 0.2332 0.7422; neighbours 2 Co at 1.89–2.02 Å, 3 Nd at 2.56–3.00 Å, 1 Ba at 2.58 Å
O ×2 at 0.7694 0.2920 0.7875; neighbours 2 Co at 1.92–2.08 Å, 3 Nd at 2.40–2.73 Å, 1 Ba at 3.13 Å
O ×2 at 0.7112 0.7015 0.2714; neighbours 2 Co at 1.91–2.05 Å, 3 Nd at 2.42–3.27 Å, 1 Ba at 2.76 Å
O ×1 at 0.5830 0.0000 0.9967; neighbours 2 Co at 1.94 Å, 2 Nd at 2.36–3.10 Å, 2 Ba at 2.71–2.89 Å
O ×1 at 0.9739 0.0000 0.5160; neighbours 2 Co at 1.88 Å, 2 Nd at 2.47–3.08 Å, 2 Ba at 2.58–2.88 Å
O ×1 at 0.4211 0.5000 0.9884; neighbours 2 Co at 1.90 Å, 4 Nd at 2.35–3.13 Å
O ×1 at 0.0660 0.5000 0.4815; neighbours 2 Co at 1.90 Å, 4 Nd at 2.42–3.08 Å
Volume 225.3 Å³ per formula unit, formation energy -47.10 eV per formula unit